# Crystal structures (computed, ±0.03 eV per atom)

Fe6O7F5
Space group P1 (No. 1), 18 atoms in the conventional cell
Cell: a = 5.512 Å, b = 5.514 Å, c = 7.159 Å, α = 71.46 °, β = 71.43 °, γ = 70.87 °
Fe ×1 at 0.6741 0.6982 0.8423; neighbours 4 O at 1.87–1.98 Å, 2 F at 2.12 Å
Fe ×1 at 0.3271 0.3485 0.6686; neighbours 4 O at 1.85–1.90 Å, 2 F at 2.06–2.09 Å
Fe ×1 at 0.6684 0.6290 0.3159; neighbours 3 O at 1.87–1.89 Å, 3 F at 2.03–2.16 Å
Fe ×1 at 0.3108 0.3491 0.1628; neighbours 4 O at 1.89–2.05 Å, 2 F at 2.08 Å
Fe ×1 at 0.9744 0.0030 0.5060; neighbours 3 O at 1.89–1.96 Å, 3 F at 1.96–2.09 Å
Fe ×1 at 0.0257 0.9814 0.0006; neighbours 3 O at 1.85–1.98 Å, 3 F at 1.99–2.03 Å
O ×1 at 0.0365 0.6373 0.6659; neighbours 3 Fe at 1.85–1.98 Å
O ×1 at 0.2338 0.2371 0.9514; neighbours 3 Fe at 1.87–2.01 Å
O ×1 at 0.7783 0.7761 0.0371; neighbours 3 Fe at 1.87–1.95 Å
O ×1 at 0.4213 0.4255 0.3817; neighbours 3 Fe at 1.89–2.05 Å
O ×1 at 0.9696 0.3468 0.3331; neighbours 3 Fe at 1.87–1.90 Å
O ×1 at 0.6228 0.0495 0.6663; neighbours 3 Fe at 1.89–1.93 Å
O ×1 at 0.3178 0.6935 0.0005; neighbours 3 Fe at 1.85–1.93 Å
F ×1 at 0.3656 0.9592 0.3346; neighbours 3 Fe at 2.03–2.09 Å
F ×1 at 0.8954 0.8904 0.3022; neighbours 3 Fe at 1.96–2.16 Å
F ×1 at 0.5766 0.5784 0.6281; neighbours 3 Fe at 2.06–2.12 Å
F ×1 at 0.0957 0.0988 0.6992; neighbours 3 Fe at 1.98–2.09 Å
F ×1 at 0.7060 0.2980 0.0035; neighbours 3 Fe at 2.03–2.12 Å
Volume 189.2 Å³ per formula unit, formation energy -34.73 eV per formula unit

Fe4O3F5
Space group P1 (No. 1), 24 atoms in the conventional cell
Cell: a = 4.678 Å, b = 6.075 Å, c = 9.810 Å, α = 108.02 °, β = 92.59 °, γ = 90.15 °
Fe ×1 at 0.4763 0.6267 0.7446; neighbours 3 O at 1.88–1.98 Å, 3 F at 2.05–2.10 Å
Fe ×1 at 0.5026 0.8825 0.2550; neighbours 2 O at 1.95 Å, 4 F at 2.03–2.10 Å
Fe ×1 at 0.5330 0.3632 0.2378; neighbours 3 O at 1.90–1.96 Å, 3 F at 2.03–2.16 Å
Fe ×1 at 0.4827 0.1153 0.7398; neighbours 3 O at 1.88–2.00 Å, 3 F at 2.02–2.13 Å
Fe ×1 at 0.0219 0.5026 0.0250; neighbours 2 O at 1.84–1.89 Å, 4 F at 2.01–2.13 Å
Fe ×1 at 0.0162 0.7490 0.5075; neighbours 1 O at 1.86 Å, 5 F at 1.96–2.12 Å
Fe ×1 at 0.9549 0.0068 0.9894; neighbours 2 O at 1.81–1.90 Å, 4 F at 2.02–2.11 Å
Fe ×1 at 0.9983 0.2529 0.4970; neighbours 2 O at 1.93–1.96 Å, 4 F at 1.99–2.01 Å
O ×1 at 0.8126 0.2984 0.0961; neighbours 3 Fe at 1.89 Å
O ×1 at 0.6998 0.1772 0.3473; neighbours 3 Fe at 1.93–1.95 Å
O ×1 at 0.6874 0.9205 0.8429; neighbours 3 Fe at 1.81–2.00 Å
O ×1 at 0.3229 0.5788 0.1593; neighbours 3 Fe at 1.84–1.96 Å
O ×1 at 0.3007 0.8262 0.6538; neighbours 3 Fe at 1.86–1.88 Å
O ×1 at 0.2955 0.3269 0.6531; neighbours 3 Fe at 1.94–1.96 Å
F ×1 at 0.7946 0.5384 0.6020; neighbours 3 Fe at 1.99–2.09 Å
F ×1 at 0.7953 0.0601 0.5983; neighbours 3 Fe at 2.01–2.12 Å
F ×1 at 0.8140 0.8012 0.0998; neighbours 3 Fe at 2.01–2.10 Å
F ×1 at 0.7023 0.4303 0.8545; neighbours 3 Fe at 2.10–2.13 Å
F ×1 at 0.7079 0.6722 0.3574; neighbours 3 Fe at 1.96–2.07 Å
F ×1 at 0.2986 0.0703 0.1365; neighbours 3 Fe at 2.04–2.07 Å
F ×1 at 0.1905 0.9586 0.3988; neighbours 3 Fe at 1.99–2.08 Å
F ×1 at 0.1991 0.2058 0.9021; neighbours 3 Fe at 2.04–2.06 Å
F ×1 at 0.2054 0.4351 0.3936; neighbours 3 Fe at 1.99–2.16 Å
F ×1 at 0.1875 0.7011 0.9085; neighbours 3 Fe at 2.07–2.11 Å
Volume 132.4 Å³ per formula unit, formation energy -25.77 eV per formula unit

Fe2O3F
Space group C2/m (No. 12), 48 atoms in the conventional cell
Cell: a = 18.163 Å, b = 5.910 Å, c = 4.555 Å, β = 94.44 °
Fe ×4 at 0.2590 0.0000 0.4660; neighbours 5 O at 1.95 Å, 1 F at 2.13 Å
Fe ×2 at 0.5000 0.0000 0.5000; neighbours 4 O at 1.96 Å, 2 F at 1.97 Å
Fe ×2 at 0.0000 0.0000 0.5000; neighbours 6 O at 1.86–2.18 Å
Fe ×8 at 0.3737 0.7433 0.0003; neighbours 4 O at 1.82–1.90 Å, 2 F at 2.02–2.06 Å
O ×4 at 0.1658 0.5000 0.8177; neighbours 3 Fe at 1.90–1.95 Å
O ×4 at 0.4188 0.5000 0.8280; neighbours 3 Fe at 1.86–2.18 Å
O ×8 at 0.3004 0.7498 0.7045; neighbours 3 Fe at 1.82–1.95 Å
O ×8 at 0.0502 0.7612 0.6922; neighbours 3 Fe at 1.86–1.96 Å
F ×4 at 0.1792 0.0000 0.7862; neighbours 3 Fe at 2.02–2.13 Å
F ×4 at 0.4293 0.0000 0.8058; neighbours 3 Fe at 1.97–2.06 Å
Volume 60.9 Å³ per formula unit, formation energy -9.82 eV per formula unit

Fe6O5F7
Space group P1 (No. 1), 18 atoms in the conventional cell
Cell: a = 5.550 Å, b = 5.559 Å, c = 7.151 Å, α = 73.02 °, β = 72.84 °, γ = 73.84 °
Fe ×1 at 0.3228 0.3022 0.1573; neighbours 2 O at 1.83–1.89 Å, 4 F at 1.99–2.10 Å
Fe ×1 at 0.6286 0.6941 0.3303; neighbours 3 O at 1.89–1.99 Å, 3 F at 2.02–2.19 Å
Fe ×1 at 0.3862 0.3210 0.6859; neighbours 3 O at 1.87–1.90 Å, 3 F at 2.10–2.19 Å
Fe ×1 at 0.6668 0.6898 0.8299; neighbours 3 O at 1.91–1.98 Å, 3 F at 2.04–2.10 Å
Fe ×1 at 0.0025 0.0019 0.5032; neighbours 2 O at 1.90–1.92 Å, 4 F at 1.93–2.03 Å
Fe ×1 at 0.9933 0.9927 0.9945; neighbours 2 O at 1.98–2.01 Å, 4 F at 2.09 Å
O ×1 at 0.3444 0.9749 0.3353; neighbours 3 Fe at 1.89–1.92 Å
O ×1 at 0.7576 0.7594 0.0442; neighbours 3 Fe at 1.91–1.98 Å
O ×1 at 0.2286 0.2269 0.9602; neighbours 3 Fe at 1.83–2.01 Å
O ×1 at 0.5771 0.5745 0.6268; neighbours 3 Fe at 1.87–1.99 Å
O ×1 at 0.6611 0.0300 0.6653; neighbours 3 Fe at 1.90 Å
F ×1 at 0.0478 0.6367 0.6658; neighbours 3 Fe at 2.01–2.19 Å
F ×1 at 0.1194 0.1186 0.6843; neighbours 3 Fe at 1.93–2.10 Å
F ×1 at 0.4230 0.4289 0.3679; neighbours 3 Fe at 2.02–2.14 Å
F ×1 at 0.8927 0.8935 0.3097; neighbours 3 Fe at 1.96–2.10 Å
F ×1 at 0.9581 0.3662 0.3323; neighbours 3 Fe at 2.03–2.19 Å
F ×1 at 0.3055 0.6794 0.0063; neighbours 3 Fe at 2.04–2.09 Å
F ×1 at 0.6846 0.3095 0.0007; neighbours 3 Fe at 1.99–2.10 Å
Volume 197.1 Å³ per formula unit, formation energy -38.10 eV per formula unit


# Crystal structures (±0.03 eV/atom)

Fe5O8F2
Space group P1 (No. 1), 30 atoms in the conventional cell
Cell: a = 4.532 Å, b = 7.389 Å, c = 9.548 Å, α = 70.31 °, β = 88.57 °, γ = 88.77 °
Fe ×1 at 0.5175 0.6881 0.9015; neighbours 5 O at 1.90–2.04 Å, 1 F at 2.02 Å
Fe ×1 at 0.5257 0.9070 0.3166; neighbours 5 O at 1.93–1.97 Å, 1 F at 2.19 Å
Fe ×1 at 0.5272 0.1087 0.6897; neighbours 5 O at 1.84–1.92 Å, 1 F at 2.11 Å
Fe ×1 at 0.4644 0.2925 0.0912; neighbours 5 O at 1.82–1.89 Å, 1 F at 2.09 Å
Fe ×1 at 0.4849 0.5011 0.4904; neighbours 5 O at 1.84–1.95 Å, 1 F at 2.09 Å
Fe ×1 at 0.0095 0.3945 0.8036; neighbours 5 O at 1.88–2.00 Å, 1 F at 2.01 Å
Fe ×1 at 0.0250 0.8108 0.6092; neighbours 5 O at 1.80–1.92 Å, 1 F at 2.07 Å
Fe ×1 at 0.0244 0.2017 0.4082; neighbours 5 O at 1.80–1.93 Å, 1 F at 2.09 Å
Fe ×1 at 0.9872 0.5980 0.1952; neighbours 4 O at 1.89–1.97 Å, 2 F at 1.97–1.99 Å
Fe ×1 at 0.9549 0.0037 0.9958; neighbours 4 O at 1.89–1.95 Å, 2 F at 2.02–2.08 Å
O ×1 at 0.1913 0.2286 0.9758; neighbours 3 Fe at 1.85–1.95 Å
O ×1 at 0.2258 0.0456 0.5848; neighbours 3 Fe at 1.87–1.93 Å
O ×1 at 0.1870 0.4334 0.3735; neighbours 3 Fe at 1.80–1.96 Å
O ×1 at 0.1863 0.6469 0.7750; neighbours 3 Fe at 1.80–2.04 Å
O ×1 at 0.3187 0.3452 0.6678; neighbours 3 Fe at 1.85–2.00 Å
O ×1 at 0.2929 0.5230 0.0781; neighbours 3 Fe at 1.82–1.99 Å
O ×1 at 0.2971 0.1450 0.2768; neighbours 3 Fe at 1.88–1.95 Å
O ×1 at 0.3048 0.7341 0.4848; neighbours 3 Fe at 1.87–1.95 Å
O ×1 at 0.7035 0.8670 0.7200; neighbours 3 Fe at 1.87–1.97 Å
O ×1 at 0.7081 0.2762 0.5097; neighbours 3 Fe at 1.88–1.92 Å
O ×1 at 0.6867 0.6575 0.3268; neighbours 3 Fe at 1.84–1.97 Å
O ×1 at 0.6788 0.0665 0.1258; neighbours 3 Fe at 1.85–1.93 Å
O ×1 at 0.6866 0.4420 0.9267; neighbours 3 Fe at 1.87–1.95 Å
O ×1 at 0.8352 0.9674 0.4341; neighbours 3 Fe at 1.89–1.97 Å
O ×1 at 0.7978 0.1610 0.8105; neighbours 3 Fe at 1.84–1.97 Å
O ×1 at 0.7967 0.7585 0.0235; neighbours 3 Fe at 1.89–1.93 Å
F ×1 at 0.1918 0.8399 0.1807; neighbours 3 Fe at 1.99–2.19 Å
F ×1 at 0.3003 0.9366 0.8831; neighbours 3 Fe at 2.02–2.11 Å
F ×1 at 0.8032 0.5647 0.6211; neighbours 3 Fe at 2.01–2.09 Å
F ×1 at 0.7866 0.3548 0.2197; neighbours 3 Fe at 1.97–2.09 Å
Volume 150.5 Å³ per formula unit, formation energy -1.565 eV/atom

---

Fe4O7F
Space group P1 (No. 1), 24 atoms in the conventional cell
Cell: a = 5.381 Å, b = 5.396 Å, c = 8.608 Å, α = 85.08 °, β = 84.83 °, γ = 73.78 °
Fe ×1 at 0.8756 0.8920 0.6165; neighbours 5 O at 1.82–1.98 Å, 1 F at 2.01 Å
Fe ×1 at 0.6123 0.6313 0.8837; neighbours 5 O at 1.90–1.99 Å, 1 F at 2.06 Å
Fe ×1 at 0.5002 0.5070 0.5029; neighbours 6 O at 1.83–2.03 Å
Fe ×1 at 0.7347 0.7356 0.2469; neighbours 5 O at 1.88–2.03 Å, 1 F at 2.00 Å
Fe ×1 at 0.2780 0.2343 0.7509; neighbours 5 O at 1.86–1.92 Å, 1 F at 2.09 Å
Fe ×1 at 0.3692 0.3700 0.1231; neighbours 6 O at 1.83–1.98 Å
Fe ×1 at 0.1346 0.1384 0.3798; neighbours 5 O at 1.84–1.95 Å, 1 F at 2.06 Å
Fe ×1 at 0.9888 0.9972 0.9899; neighbours 5 O at 1.89–2.01 Å, 1 F at 2.02 Å
O ×1 at 0.5812 0.9441 0.7449; neighbours 3 Fe at 1.82–1.96 Å
O ×1 at 0.1871 0.8215 0.4953; neighbours 3 Fe at 1.85–2.03 Å
O ×1 at 0.7169 0.7179 0.4747; neighbours 3 Fe at 1.83–1.98 Å
O ×1 at 0.4753 0.4747 0.7207; neighbours 3 Fe at 1.86–1.99 Å
O ×1 at 0.2270 0.2189 0.9675; neighbours 3 Fe at 1.86–1.97 Å
O ×1 at 0.5121 0.5176 0.2861; neighbours 3 Fe at 1.86–1.98 Å
O ×1 at 0.7714 0.7735 0.0282; neighbours 3 Fe at 1.88–1.90 Å
O ×1 at 0.2883 0.2872 0.5331; neighbours 3 Fe at 1.85–1.95 Å
O ×1 at 0.0466 0.0322 0.7684; neighbours 3 Fe at 1.86–1.98 Å
O ×1 at 0.0575 0.4338 0.2487; neighbours 3 Fe at 1.84–2.02 Å
O ×1 at 0.8151 0.2004 0.4946; neighbours 3 Fe at 1.85–2.01 Å
O ×1 at 0.2917 0.6826 0.0123; neighbours 3 Fe at 1.83–2.01 Å
O ×1 at 0.4328 0.0599 0.2492; neighbours 3 Fe at 1.84–2.03 Å
O ×1 at 0.6811 0.3006 0.0094; neighbours 3 Fe at 1.83–1.98 Å
F ×1 at 0.9563 0.5572 0.7473; neighbours 3 Fe at 2.01–2.09 Å
F ×1 at 0.9661 0.9719 0.2259; neighbours 3 Fe at 2.00–2.06 Å
Volume 119.3 Å³ per formula unit, formation energy -1.452 eV/atom

---

FeOF
Space group Pmn2_1 (No. 31), 18 atoms in the conventional cell
Cell: a = 9.010 Å, b = 4.646 Å, c = 4.631 Å
Fe ×4 at 0.8326 0.7211 0.9721; neighbours 3 O at 1.87–1.93 Å, 3 F at 2.04–2.13 Å
Fe ×2 at 0.5000 0.7679 0.0565; neighbours 3 O at 1.87–1.89 Å, 3 F at 2.10–2.14 Å
O ×4 at 0.3306 0.5702 0.1938; neighbours 3 Fe at 1.87–1.93 Å
O ×2 at 0.5000 0.0778 0.3140; neighbours 3 Fe at 1.87–1.92 Å
F ×2 at 0.0000 0.5300 0.2041; neighbours 3 Fe at 2.05–2.14 Å
F ×4 at 0.8358 0.0446 0.2968; neighbours 3 Fe at 2.04–2.13 Å
Volume 32.3 Å³ per formula unit, formation energy -2.086 eV/atom

---

FePO4F
Space group P-1 (No. 2), 14 atoms in the conventional cell
Cell: a = 5.013 Å, b = 5.015 Å, c = 7.072 Å, α = 108.79 °, β = 106.40 °, γ = 95.13 °
Fe ×1 at 0.0000 0.0000 0.0000; neighbours 4 O at 1.84–1.87 Å, 2 F at 1.95 Å
Fe ×1 at 0.5000 0.5000 0.5000; neighbours 4 O at 1.85 Å, 2 F at 1.96 Å
P ×2 at 0.4421 0.1244 0.7652; neighbours 4 O at 1.52–1.55 Å
O ×2 at 0.2332 0.7954 0.1226; neighbours 1 P at 1.55 Å, 1 Fe at 1.84 Å
O ×2 at 0.7057 0.8458 0.0709; neighbours 1 P at 1.52 Å, 1 Fe at 1.87 Å
O ×2 at 0.6507 0.1735 0.4091; neighbours 1 P at 1.53 Å, 1 Fe at 1.87 Å
O ×2 at 0.6396 0.6462 0.3298; neighbours 1 P at 1.54 Å, 1 Fe at 1.85 Å
F ×2 at 0.1395 0.3203 0.2702; neighbours 2 Fe at 1.95 Å
Volume 79.1 Å³ per formula unit, formation energy -1.959 eV/atom